Relaxed crystal structures (calculated, machine-learned potential, ±1.2 kcal/mol per atom)

### YAg2Ga
Space group F-43m (No. 216), 16 atoms in the conventional cell
Cell: a = 6.743 Å
Y ×4 at 0.0000 0.5000 0.0000; neighbours 4 Ga at 2.92 Å, 10 Ag at 2.92–3.37 Å
Ga ×4 at 0.2500 0.2500 0.2500; neighbours 4 Ag at 2.92 Å, 4 Y at 2.92 Å
Ag ×4 at 0.5000 0.0000 0.5000; neighbours 4 Ag at 2.92 Å, 4 Ga at 2.92 Å, 6 Y at 3.37 Å
Ag ×4 at 0.7500 0.2500 0.2500; neighbours 4 Y at 2.92 Å, 4 Ag at 2.92 Å
Volume 76.6 Å³ per formula unit, formation energy -30 kcal/mol

### Cr3Se4
Space group C2/m (No. 12), 14 atoms in the conventional cell
Cell: a = 13.187 Å, b = 3.619 Å, c = 6.301 Å, β = 117.63 °
Cr ×2 at 0.5000 0.0000 0.0000; neighbours 6 Se at 2.55–2.59 Å
Cr ×4 at 0.7426 0.5000 0.7231; neighbours 6 Se at 2.49–2.59 Å
Se ×4 at 0.8662 0.0000 0.0290; neighbours 5 Cr at 2.56–2.59 Å
Se ×4 at 0.8787 0.5000 0.5457; neighbours 4 Cr at 2.49–2.55 Å
Volume 133.2 Å³ per formula unit, formation energy -114 kcal/mol

### ScAl3C3
Space group P6_3/mmc (No. 194), 14 atoms in the conventional cell
Cell: a = 3.338 Å, c = 16.685 Å
Sc ×2 at 0.0000 0.0000 0.0000; neighbours 6 C at 2.40 Å, 6 Al at 2.88 Å, 6 Sc at 3.34 Å
Al ×4 at 0.3333 0.6667 0.3714; neighbours 4 C at 2.02–2.06 Å, 3 Al at 2.80 Å, 3 Sc at 2.88 Å
Al ×2 at 0.3333 0.6667 0.7500; neighbours 3 C at 1.93 Å, 6 Al at 2.80 Å
C ×2 at 0.3333 0.6667 0.2500; neighbours 5 Al at 1.93–2.02 Å
C ×4 at 0.6667 0.3333 0.4142; neighbours 3 Al at 2.06 Å, 3 Sc at 2.40 Å
Volume 80.5 Å³ per formula unit, formation energy -87 kcal/mol

---

Relaxed crystal structures (±5 kJ/mol per atom)

### Lu2TeO6
Space group C2/c (No. 15), 72 atoms in the conventional cell
Cell: a = 15.838 Å, b = 10.898 Å, c = 5.264 Å, β = 106.95 °
Lu ×8 at 0.3264 0.6110 0.1141
Lu ×4 at 0.0000 0.3773 0.2500
Lu ×4 at 0.0000 0.8979 0.2500
Te ×8 at 0.1541 0.6533 0.4291
O ×8 at 0.4087 0.4833 0.4223
O ×8 at 0.2397 0.2915 0.2358
O ×8 at 0.2357 0.5476 0.3509
O ×8 at 0.1001 0.7171 0.0925
O ×8 at 0.0770 0.5373 0.4881
O ×8 at 0.0810 0.2328 0.0647
Volume 108.6 Å³ per formula unit, formation energy -2421 kJ/mol

---

### Cs2MgMnV2Br2O6
Space group P1 (No. 1), 14 atoms in the conventional cell
Cell: a = 5.796 Å, b = 6.456 Å, c = 7.896 Å, α = 103.26 °, β = 105.94 °, γ = 95.72 °
Cs ×1 at 0.3569 0.5635 0.6636
Cs ×1 at 0.6373 0.1180 0.1281
Mg ×1 at 0.8146 0.7640 0.4917
Mn ×1 at 0.0046 0.5883 0.0813
V ×1 at 0.2435 0.0006 0.4342
V ×1 at 0.8103 0.2421 0.6398
Br ×1 at 0.4714 0.5954 0.1347
Br ×1 at 0.9866 0.8562 0.8837
O ×1 at 0.0430 0.0782 0.5832
O ×1 at 0.0421 0.7302 0.3409
O ×1 at 0.2074 0.1671 0.3051
O ×1 at 0.7850 0.4405 0.5262
O ×1 at 0.5698 0.9750 0.5312
O ×1 at 0.8315 0.3369 0.8658
Volume 272.3 Å³ per formula unit, formation energy -2955 kJ/mol

---

### NaVH2O2F4
Space group Pna2_1 (No. 33), 40 atoms in the conventional cell
Cell: a = 9.902 Å, b = 9.326 Å, c = 4.798 Å
Na ×4 at 0.3712 0.0893 0.3083
V ×4 at 0.3943 0.7165 0.2766
H ×4 at 0.3172 0.3674 0.0172
H ×4 at 0.2110 0.3784 0.2460
O ×4 at 0.2222 0.3882 0.0464
O ×4 at 0.9684 0.8958 0.0878
F ×4 at 0.4778 0.2581 0.0468
F ×4 at 0.4579 0.8861 0.1168
F ×4 at 0.2565 0.2488 0.5656
F ×4 at 0.2008 0.0973 0.9968
Volume 110.8 Å³ per formula unit, formation energy -2267 kJ/mol